Crystal structure (calculated, from a machine-learned potential, ±5 kJ/mol per atom)

### Ti2FeGa
Space group F-43m (No. 216), 16 atoms in the conventional cell
Cell: a = 6.111 Å
Ti ×4 at 0.5000 0.0000 0.5000; neighbours 4 Ga at 2.65 Å, 4 Ti at 2.65 Å, 6 Fe at 3.06 Å
Ti ×4 at 0.2500 0.7500 0.7500; neighbours 4 Fe at 2.65 Å, 4 Ti at 2.65 Å, 6 Ga at 3.06 Å
Ga ×4 at 0.7500 0.2500 0.2500; neighbours 4 Fe at 2.65 Å, 10 Ti at 2.65–3.06 Å
Fe ×4 at 0.0000 0.0000 0.5000; neighbours 10 Ti at 2.65–3.06 Å, 4 Ga at 2.65 Å
Volume 57.0 Å³ per formula unit, formation energy -92 kJ/mol
Same arrangement of atoms: Ru2AgAs, LiAg2Si, Ti2NiIn, Ti2CoAl

Crystal structures (±0.07 eV per atom)

Tm2Fe14Ga3
Space group P6_3/mmc (No. 194), 38 atoms in the conventional cell
Cell: a = 8.510 Å, c = 8.281 Å
Tm ×2 at 0.0000 0.0000 0.7500
Tm ×2 at 0.6667 0.3333 0.2500
Ga ×6 at 0.5000 0.0000 0.0000
Fe ×4 at 0.6667 0.3333 0.8895
Fe ×12 at 0.3586 0.0363 0.7500
Fe ×12 at 0.8357 0.6714 0.0180
Volume 259.7 Å³ per formula unit, formation energy -1.79 eV per formula unit
Same arrangement of atoms: Ho2Co14Al3, Y2Fe14Ga3, Er2Fe14Si3

UFe6Ga6
Space group Immm (No. 71), 26 atoms in the conventional cell
Cell: a = 5.006 Å, b = 8.483 Å, c = 8.648 Å
U ×2 at 0.0000 0.5000 0.5000
Ga ×4 at 0.5000 0.0000 0.3470
Ga ×4 at 0.0000 0.0000 0.1901
Ga ×4 at 0.0000 0.1589 0.5000
Fe ×8 at 0.2500 0.2500 0.7500
Fe ×4 at 0.5000 0.2623 0.5000
Volume 183.6 Å³ per formula unit, formation energy -3.39 eV per formula unit

UFeGa
Space group P-62m (No. 189), 9 atoms in the conventional cell
Cell: a = 6.633 Å, c = 3.936 Å
U ×3 at 0.4226 0.0000 0.0000
Ga ×3 at 0.7619 0.0000 0.5000
Fe ×2 at 0.3333 0.6667 0.5000
Fe ×1 at 0.0000 0.0000 0.0000
Volume 50.0 Å³ per formula unit, formation energy -0.82 eV per formula unit

V9Fe3Ga4
Space group Pm (No. 6), 16 atoms in the conventional cell
Cell: a = 4.704 Å, b = 4.679 Å, c = 9.436 Å, β = 90.18 °
V ×1 at 0.7505 0.5000 0.4986
V ×2 at 0.0045 0.7493 0.7526
V ×2 at 0.9990 0.7496 0.2499
V ×1 at 0.4971 0.0000 0.8783
V ×1 at 0.4964 0.0000 0.3751
V ×1 at 0.2572 0.5000 0.9980
V ×1 at 0.2473 0.5000 0.4987
Ga ×1 at 0.5041 0.5000 0.7498
Ga ×1 at 0.5010 0.5000 0.2456
Ga ×1 at 0.9935 0.0000 0.0014
Ga ×1 at 0.9982 0.0000 0.5014
Fe ×1 at 0.4977 0.0000 0.6264
Fe ×1 at 0.4971 0.0000 0.1240
Fe ×1 at 0.7531 0.5000 0.9977
Volume 207.7 Å³ per formula unit, formation energy -3.53 eV per formula unit

YFe6Ga6
Space group Fmmm (No. 69), 52 atoms in the conventional cell
Cell: a = 5.190 Å, b = 12.003 Å, c = 12.192 Å
Y ×4 at 0.5000 0.5000 0.0000
Ga ×8 at 0.7500 0.2500 0.0000
Ga ×16 at 0.5000 0.3325 0.8161
Fe ×16 at 0.0000 0.1032 0.6077
Fe ×8 at 0.2500 0.0000 0.7500
Volume 189.9 Å³ per formula unit, formation energy -2.55 eV per formula unit

Y4FeGa12
Space group Im-3m (No. 229), 34 atoms in the conventional cell
Cell: a = 8.507 Å
Y ×8 at 0.7500 0.7500 0.2500
Ga ×12 at 0.5000 0.0000 0.7500
Ga ×12 at 0.0000 0.0000 0.7148
Fe ×2 at 0.5000 0.5000 0.5000
Volume 307.8 Å³ per formula unit, formation energy -10.21 eV per formula unit
Same arrangement of atoms: Dy4PtGa12, Tb4FeGa12, Lu4PdGa12, Tb4PtGa12

YFe6Ga6
Space group Immm (No. 71), 26 atoms in the conventional cell
Cell: a = 5.021 Å, b = 8.484 Å, c = 8.636 Å
Y ×2 at 0.0000 0.0000 0.5000
Ga ×4 at 0.0000 0.3345 0.5000
Ga ×4 at 0.5000 0.5000 0.6552
Ga ×4 at 0.0000 0.5000 0.1848
Fe ×4 at 0.5000 0.7575 0.5000
Fe ×8 at 0.7500 0.7500 0.7500
Volume 184.0 Å³ per formula unit, formation energy -4.23 eV per formula unit

Zr6FeGa2
Space group P-62m (No. 189), 9 atoms in the conventional cell
Cell: a = 7.807 Å, c = 3.347 Å
Zr ×3 at 0.2516 0.0000 0.5000
Zr ×3 at 0.5999 0.0000 0.0000
Ga ×2 at 0.3333 0.6667 0.5000
Fe ×1 at 0.0000 0.0000 0.0000
Volume 176.7 Å³ per formula unit, formation energy -3.54 eV per formula unit
Same arrangement of atoms: Hf6CoGa2, Hf6FeAl2, Hf6CoAl2, Hf6PtAl2